Median bond lengths in relaxed crystals (computed)

| bond | neighbours | average length, median (Å) | average length, middle 80% (Å) | crystals | example |
| --- | --- | --- | --- | --- | --- |
| Pd(II)–Cl | 4 | 2.30 | 2.30–2.31 | 13 | Cs2PdCl4 |